Relaxed crystal structures (computed, from a machine-learned potential, ±1.2 kcal/mol per atom)

### Mg6HfFe
Space group Amm2 (No. 38), 16 atoms in the conventional cell
Cell: a = 4.845 Å, b = 6.109 Å, c = 11.050 Å
Hf ×2 at 0.5000 0.5000 0.1878; neighbours 2 Fe at 2.78 Å, 10 Mg at 3.00–3.31 Å
Mg ×4 at 0.0000 0.7433 0.0796; neighbours 2 Fe at 2.97–3.35 Å, 8 Mg at 2.97–3.16 Å, 2 Hf at 3.08 Å
Mg ×2 at 0.0000 0.0000 0.3270; neighbours 10 Mg at 3.00–3.16 Å, 2 Fe at 3.06 Å
Mg ×4 at 0.5000 0.2581 0.4240; neighbours 8 Mg at 2.96–3.25 Å, 2 Hf at 3.00–3.31 Å, 2 Fe at 3.10 Å
Mg ×2 at 0.5000 0.0000 0.1664; neighbours 10 Mg at 3.00–3.25 Å, 2 Hf at 3.06 Å
Fe ×2 at 0.0000 0.5000 0.3119; neighbours 2 Hf at 2.78 Å, 10 Mg at 2.97–3.35 Å
Volume 163.5 Å³ per formula unit, formation energy 32 kcal/mol

### Mg14FeHfO16
Space group Pmmm (No. 47), 32 atoms in the conventional cell
Cell: a = 4.229 Å, b = 8.499 Å, c = 8.508 Å
Hf ×1 at 0.5000 0.5000 0.0000; neighbours 6 O at 2.04–2.20 Å
Mg ×1 at 0.5000 0.0000 0.5000; neighbours 6 O at 2.00–2.15 Å
Mg ×1 at 0.5000 0.0000 0.0000; neighbours 6 O at 2.05–2.11 Å
Mg ×2 at 0.0000 0.5000 0.7344; neighbours 6 O at 1.99–2.26 Å
Mg ×2 at 0.0000 0.0000 0.7481; neighbours 6 O at 2.11–2.14 Å
Mg ×2 at 0.0000 0.7498 0.5000; neighbours 6 O at 2.12 Å
Mg ×2 at 0.0000 0.7569 0.0000; neighbours 6 O at 2.07–2.18 Å
Mg ×4 at 0.5000 0.7542 0.7410; neighbours 6 O at 2.05–2.20 Å
Fe ×1 at 0.5000 0.5000 0.5000; neighbours 6 O at 2.11–2.25 Å
O ×2 at 0.5000 0.7649 0.5000; neighbours 5 Mg at 2.00–2.12 Å, 1 Fe at 2.25 Å
O ×2 at 0.5000 0.7583 0.0000; neighbours 5 Mg at 2.05–2.20 Å, 1 Hf at 2.20 Å
O ×4 at 0.0000 0.7487 0.7505; neighbours 6 Mg at 2.12–2.14 Å
O ×1 at 0.0000 0.5000 0.5000; neighbours 4 Mg at 1.99–2.12 Å, 2 Fe at 2.11 Å
O ×1 at 0.0000 0.5000 0.0000; neighbours 2 Hf at 2.11 Å, 4 Mg at 2.18–2.26 Å
O ×1 at 0.0000 0.0000 0.5000; neighbours 6 Mg at 2.11–2.13 Å
O ×1 at 0.0000 0.0000 0.0000; neighbours 6 Mg at 2.07–2.14 Å
O ×2 at 0.5000 0.5000 0.7599; neighbours 1 Hf at 2.04 Å, 4 Mg at 2.13–2.17 Å, 1 Fe at 2.21 Å
O ×2 at 0.5000 0.0000 0.7521; neighbours 6 Mg at 2.09–2.15 Å
Volume 305.8 Å³ per formula unit, formation energy -2130 kcal/mol

### Mg14FeHfO16
Space group P4/mmm (No. 123), 32 atoms in the conventional cell
Cell: a = 8.500 Å, c = 4.225 Å
Hf ×1 at 0.0000 0.0000 0.0000; neighbours 6 O at 2.11–2.14 Å
Mg ×2 at 0.5000 0.0000 0.0000; neighbours 6 O at 2.00–2.11 Å
Mg ×4 at 0.5000 0.7458 0.5000; neighbours 6 O at 2.09–2.16 Å
Mg ×4 at 0.0000 0.7400 0.5000; neighbours 6 O at 2.04–2.21 Å
Mg ×4 at 0.7396 0.7396 0.0000; neighbours 6 O at 2.05–2.21 Å
Fe ×1 at 0.5000 0.5000 0.0000; neighbours 6 O at 2.11–2.25 Å
O ×4 at 0.7652 0.5000 0.0000; neighbours 5 Mg at 2.00–2.12 Å, 1 Fe at 2.25 Å
O ×4 at 0.7478 0.0000 0.0000; neighbours 5 Mg at 2.11–2.21 Å, 1 Hf at 2.14 Å
O ×4 at 0.7510 0.7510 0.5000; neighbours 6 Mg at 2.12–2.13 Å
O ×1 at 0.5000 0.5000 0.5000; neighbours 4 Mg at 2.09 Å, 2 Fe at 2.11 Å
O ×2 at 0.5000 0.0000 0.5000; neighbours 6 Mg at 2.04–2.16 Å
O ×1 at 0.0000 0.0000 0.5000; neighbours 2 Hf at 2.11 Å, 4 Mg at 2.21 Å
Volume 305.2 Å³ per formula unit, formation energy -2126 kcal/mol
Same arrangement of atoms: Mg14YTiO16, Mg14CdVO16, KMg14YO16, Mg14CoVO16